## Crystal structure (computed, machine-learned potential, ±0.7 kcal/mol per atom)

### Cu2FeSiS4
Space group Pmn2_1 (No. 31), 16 atoms in the conventional cell
Cell: a = 7.397 Å, b = 6.380 Å, c = 6.119 Å
Fe ×2 at 0.5000 0.1542 0.0038; neighbours 4 S at 2.32–2.37 Å
Cu ×4 at 0.2522 0.3240 0.4900; neighbours 4 S at 2.29–2.32 Å
Si ×2 at 0.5000 0.8275 0.5019; neighbours 4 S at 2.13 Å
S ×2 at 0.5000 0.8191 0.1530; neighbours 1 Si at 2.14 Å, 2 Cu at 2.30 Å, 1 Fe at 2.32 Å
S ×2 at 0.5000 0.1421 0.6177; neighbours 1 Si at 2.13 Å, 2 Cu at 2.31 Å, 1 Fe at 2.36 Å
S ×4 at 0.2349 0.3329 0.1168; neighbours 1 Si at 2.14 Å, 2 Cu at 2.29–2.32 Å, 1 Fe at 2.37 Å
Volume 144.4 Å³ per formula unit, formation energy -116 kcal/mol


## Crystal structures (±5 kJ/mol per atom)

Ba2ReN3
Space group C2/m (No. 12), 48 atoms in the conventional cell
Cell: a = 11.714 Å, b = 5.875 Å, c = 13.342 Å, β = 90.97 °
Ba ×4 at 0.4308 0.5000 0.8644; neighbours 7 N at 2.76–3.28 Å
Ba ×4 at 0.4375 0.0000 0.6345; neighbours 7 N at 2.70–3.28 Å
Ba ×4 at 0.6436 0.5000 0.5844; neighbours 7 N at 2.77–2.99 Å
Ba ×4 at 0.6368 0.0000 0.9206; neighbours 7 N at 2.70–2.97 Å
Re ×4 at 0.2635 0.5000 0.6583; neighbours 4 N at 1.82–1.96 Å
Re ×4 at 0.2578 0.0000 0.8366; neighbours 4 N at 1.86 Å
N ×8 at 0.7374 0.2375 0.7590; neighbours 2 Re at 1.87–1.96 Å, 4 Ba at 2.84–3.28 Å
N ×4 at 0.4113 0.5000 0.6186; neighbours 1 Re at 1.82 Å, 5 Ba at 2.77–3.28 Å
N ×4 at 0.4106 0.0000 0.8766; neighbours 1 Re at 1.86 Å, 5 Ba at 2.70–3.25 Å
N ×4 at 0.3389 0.5000 0.0537; neighbours 1 Re at 1.87 Å, 5 Ba at 2.76–2.97 Å
N ×4 at 0.3419 0.0000 0.4485; neighbours 1 Re at 1.87 Å, 5 Ba at 2.70–2.98 Å
Volume 114.8 Å³ per formula unit, formation energy -361 kJ/mol

Os2O3F7
Space group P2_1/c (No. 14), 48 atoms in the conventional cell
Cell: a = 5.398 Å, b = 9.895 Å, c = 12.143 Å, β = 99.06 °
Os ×4 at 0.4918 0.2523 0.9989; neighbours 6 F at 1.84–1.96 Å
Os ×4 at 0.1505 0.5110 0.2816; neighbours 3 O at 1.68 Å, 3 F at 1.87–2.24 Å
O ×4 at 0.0417 0.5641 0.6401; neighbours 1 Os at 1.69 Å
O ×4 at 0.0950 0.0754 0.6609; neighbours 1 Os at 1.68 Å
O ×4 at 0.0128 0.6615 0.2500; neighbours 1 Os at 1.68 Å
F ×4 at 0.3026 0.3990 0.9440; neighbours 1 Os at 1.84 Å
F ×4 at 0.4086 0.8335 0.3647; neighbours 1 Os at 1.84 Å
F ×4 at 0.2181 0.1747 0.0500; neighbours 1 Os at 1.86 Å
F ×4 at 0.6026 0.8425 0.1430; neighbours 2 Os at 1.96–2.24 Å
F ×4 at 0.4792 0.9390 0.7714; neighbours 1 Os at 1.87 Å
F ×4 at 0.7683 0.3213 0.9439; neighbours 1 Os at 1.86 Å
F ×4 at 0.3059 0.9058 0.9469; neighbours 2 Os at 1.96–2.21 Å
Volume 160.1 Å³ per formula unit, formation energy -1655 kJ/mol

Li4CuMn3O8
Space group P-1 (No. 2), 16 atoms in the conventional cell
Cell: a = 5.604 Å, b = 5.687 Å, c = 5.918 Å, α = 62.07 °, β = 62.17 °, γ = 89.81 °
Li ×1 at 0.5000 0.5000 0.0000; neighbours 6 O at 2.05–2.11 Å
Li ×1 at 0.5000 0.0000 0.5000; neighbours 6 O at 2.07–2.23 Å
Li ×1 at 0.0000 0.5000 0.0000; neighbours 6 O at 2.08–2.17 Å
Li ×1 at 0.0000 0.0000 0.5000; neighbours 4 O at 2.07–2.10 Å
Mn ×1 at 0.0000 0.5000 0.5000; neighbours 6 O at 1.91–2.22 Å, 2 Mn at 2.80 Å
Mn ×1 at 0.5000 0.0000 0.0000; neighbours 6 O at 1.89–2.28 Å
Mn ×1 at 0.5000 0.5000 0.5000; neighbours 6 O at 1.91–1.94 Å, 2 Mn at 2.80 Å
Cu ×1 at 0.0000 0.0000 0.0000; neighbours 6 O at 1.94–2.35 Å
O ×2 at 0.7541 0.2728 0.4890; neighbours 3 Mn at 1.92–2.28 Å, 3 Li at 2.07–2.17 Å
O ×2 at 0.7136 0.7309 0.0640; neighbours 2 Mn at 1.94 Å, 1 Cu at 1.99 Å, 2 Li at 2.05–2.08 Å
O ×2 at 0.2641 0.2855 0.4734; neighbours 2 Mn at 1.91 Å, 3 Li at 2.09–2.11 Å, 1 Cu at 2.35 Å
O ×2 at 0.2558 0.7704 0.0011; neighbours 2 Mn at 1.89–2.22 Å, 1 Cu at 1.94 Å, 3 Li at 2.06–2.23 Å
Volume 141.7 Å³ per formula unit, formation energy -3079 kJ/mol